# Crystal structures (calculated, ±0.03 eV/atom)

### CaFe2P3O12
Space group P2_1/c (No. 14), 72 atoms in the conventional cell
Cell: a = 6.340 Å, b = 19.684 Å, c = 8.983 Å, β = 134.37 °
Ca ×4 at 0.7065 0.9229 0.5625
Fe ×4 at 0.1317 0.7893 0.5878
Fe ×4 at 0.8112 0.5969 0.7163
P ×4 at 0.1781 0.6221 0.6105
P ×4 at 0.6162 0.7531 0.5786
P ×4 at 0.3365 0.9475 0.7163
O ×4 at 0.1676 0.9988 0.7304
O ×4 at 0.4539 0.9771 0.6316
O ×4 at 0.4763 0.7976 0.6292
O ×4 at 0.1652 0.1999 0.7446
O ×4 at 0.0084 0.9302 0.9265
O ×4 at 0.1723 0.6007 0.7706
O ×4 at 0.3792 0.7868 0.8807
O ×4 at 0.2170 0.3016 0.9435
O ×4 at 0.4845 0.6057 0.7021
O ×4 at 0.0912 0.8932 0.5564
O ×4 at 0.5811 0.9136 0.9267
O ×4 at 0.0712 0.6928 0.5329
Volume 200.3 Å³ per formula unit, formation energy -2.366 eV/atom

---

### Ca9FeP7O28
Space group R3c (No. 161), 270 atoms in the conventional cell
Cell: a = 10.299 Å, c = 36.920 Å
Ca ×18 at 0.2007 0.8118 0.7321
Ca ×18 at 0.8519 0.1277 0.6724
Ca ×18 at 0.1303 0.8407 0.9328
Fe ×6 at 0.0000 0.0000 0.9976
P ×18 at 0.8099 0.6574 0.9669
P ×18 at 0.5261 0.0178 0.6953
P ×6 at 0.3333 0.6667 0.8945
O ×18 at 0.2466 0.3943 0.9901
O ×18 at 0.6996 0.1146 0.9462
O ×18 at 0.5924 0.1636 0.7941
O ×18 at 0.1403 0.2908 0.6737
O ×18 at 0.4923 0.2433 0.8652
O ×6 at 0.0000 0.0000 0.6862
O ×18 at 0.9451 0.6086 0.7190
O ×18 at 0.3954 0.0452 0.9540
O ×18 at 0.7658 0.0159 0.8764
O ×18 at 0.3227 0.5196 0.9073
Volume 565.3 Å³ per formula unit, formation energy -3.149 eV/atom

---

### CaFeP4O12
Space group C2/c (No. 15), 72 atoms in the conventional cell
Cell: a = 12.240 Å, b = 8.709 Å, c = 9.875 Å, β = 119.13 °
Ca ×4 at 0.0000 0.9504 0.7500
Fe ×4 at 0.7500 0.7500 0.5000
P ×8 at 0.3090 0.0008 0.8015
P ×8 at 0.9946 0.7201 0.0282
O ×8 at 0.4138 0.8798 0.8235
O ×8 at 0.8765 0.6099 0.9480
O ×8 at 0.2701 0.0846 0.6558
O ×8 at 0.7101 0.4187 0.8213
O ×8 at 0.0524 0.7387 0.9256
O ×8 at 0.9572 0.8590 0.0789
Volume 229.9 Å³ per formula unit, formation energy -2.583 eV/atom